Ca3Tl polymorphs (computed, ±0.6 kcal/mol)

a) P6_3/mmc, 129.3 Å³ per formula unit, relative energy 0.0 kcal/mol
   Ca: 4 Tl at 3.44–3.66 Å, 8 Ca at 3.47–3.84 Å
   Tl: 12 Ca at 3.44–3.66 Å
b) Fm-3m, 129.7 Å³ per formula unit, relative energy 6.3 kcal/mol
   Ca: 8 Ca at 3.48 Å
   Ca: 4 Tl at 3.48 Å, 10 Ca at 3.48–4.02 Å
   Tl: 8 Ca at 3.48 Å